Relaxed crystal structure (calculated, ±0.03 eV/atom)

YFe2Bi2Se2O4
Space group I4/mmm (No. 139), 22 atoms in the conventional cell
Cell: a = 3.828 Å, c = 24.834 Å
Y ×2 at 0.0000 0.0000 0.0000; neighbours 8 O at 2.36 Å
Fe ×4 at 0.0000 0.5000 0.2500; neighbours 4 Se at 2.50 Å
Bi ×4 at 0.0000 0.0000 0.3997; neighbours 4 O at 2.21 Å, 4 Se at 3.43 Å
Se ×4 at 0.5000 0.5000 0.3146; neighbours 4 Fe at 2.50 Å, 4 Bi at 3.43 Å
O ×8 at 0.5000 0.0000 0.0554; neighbours 2 Bi at 2.21 Å, 2 Y at 2.36 Å
Volume 182.0 Å³ per formula unit, formation energy -1.533 eV/atom
Same arrangement of atoms: Cu2YBi2Se2O4